# Crystal structure (calculated, from a machine-learned potential, ±0.03 eV/atom)

### AgGaSe2
Space group I-42d (No. 122), 16 atoms in the conventional cell
Cell: a = 5.964 Å, c = 10.897 Å
Ga ×4 at 0.0000 0.0000 0.5000; neighbours 4 Se at 2.40 Å
Ag ×4 at 0.5000 0.0000 0.7500; neighbours 4 Se at 2.63 Å
Se ×8 at 0.2186 0.2500 0.6250; neighbours 2 Ga at 2.40 Å, 2 Ag at 2.63 Å
Volume 96.9 Å³ per formula unit, formation energy -0.569 eV/atom